Crystal structure (computed, machine-learned potential, ±0.03 eV per atom)

MgSi6O12
Space group P1 (No. 1), 19 atoms in the conventional cell
Cell: a = 5.149 Å, b = 7.202 Å, c = 7.337 Å, α = 77.09 °, β = 70.07 °, γ = 71.61 °
Mg ×1 at 0.4417 0.7394 0.2408; neighbours 4 O at 1.85–2.08 Å
Si ×1 at 0.0725 0.6287 0.6705; neighbours 4 O at 1.57–1.76 Å
Si ×1 at 0.4368 0.8443 0.7829; neighbours 4 O at 1.55–1.73 Å
Si ×1 at 0.9367 0.3632 0.3391; neighbours 4 O at 1.60–1.63 Å
Si ×1 at 0.5849 0.1788 0.1748; neighbours 4 O at 1.60–1.65 Å
Si ×1 at 0.8911 0.8076 0.3390; neighbours 3 O at 1.70–1.85 Å
Si ×1 at 0.9928 0.2344 0.7653; neighbours 4 O at 1.62 Å
O ×1 at 0.8174 0.6032 0.3097; neighbours 2 Si at 1.63–1.70 Å, 1 Mg at 2.05 Å
O ×1 at 0.5766 0.9578 0.2976; neighbours 2 Si at 1.65–1.72 Å, 1 Mg at 2.08 Å
O ×1 at 0.9982 0.4392 0.8184; neighbours 2 Si at 1.60 Å
O ×1 at 0.3044 0.0796 0.7379; neighbours 2 Si at 1.62 Å
O ×1 at 0.2578 0.5719 0.4614; neighbours 1 Si at 1.57 Å, 1 Mg at 1.94 Å
O ×1 at 0.5301 0.7643 0.9711; neighbours 1 Si at 1.55 Å, 1 Mg at 1.85 Å
O ×1 at 0.7430 0.2798 0.2630; neighbours 2 Si at 1.60 Å
O ×1 at 0.2598 0.3024 0.1995; neighbours 2 Si at 1.60 Å
O ×1 at 0.2086 0.7477 0.7568; neighbours 2 Si at 1.60–1.62 Å
O ×1 at 0.7641 0.7791 0.6093; neighbours 3 Si at 1.73–1.85 Å
O ×1 at 0.7533 0.1550 0.9475; neighbours 2 Si at 1.62 Å
O ×1 at 0.9053 0.2736 0.5655; neighbours 2 Si at 1.61 Å
Volume 240.7 Å³ per formula unit, formation energy -55.71 eV per formula unit